## Isostructural CeL2Si2, L = Fe, Co, Ni and Cu, I4/mmm (No. 139) (calculated, from a machine-learned potential, ±0.05 eV per atom)

compound  a (Å)  c (Å)  L–Si distance (Å)  energy of formation (eV per formula unit)
CeFe2Si2  4.014  9.591  2.29               -3.21
CeCo2Si2  3.939  9.841  2.30               -3.96
CeNi2Si2  4.029  9.538  2.32               -4.26
CeCu2Si2  4.078  9.864  2.40               -3.17